# Polymorphs of Fe3Cu (computed, from a machine-learned potential, ±0.6 kcal/mol)

A) Fm-3m, 47.2 Å³ per formula unit, energy above the lowest 7.8 kcal/mol; a = 5.737 Å
   Fe (0.250, 0.750, 0.750): 10 Fe at 2.48–2.87 Å, 4 Cu at 2.48 Å
   Fe (0.500, 0.500, 0.500): 8 Fe at 2.48 Å, 6 Cu at 2.87 Å
   Cu (0.000, 0.500, 0.500): 14 Fe at 2.48–2.87 Å
B) Cmmm, 46.8 Å³ per formula unit, energy above the lowest 0.0 kcal/mol; a = 2.887 Å, b = 3.988 Å, c = 8.138 Å
   Fe (0.000, 0.000, 0.247): 10 Fe at 2.46–2.89 Å, 4 Cu at 2.51–2.86 Å
   Fe (0.500, 0.000, 0.000): 14 Fe at 2.46–2.89 Å
   Cu (0.000, 0.500, 0.500): 6 Cu at 2.46–2.89 Å, 8 Fe at 2.51–2.86 Å
C) I4/mmm, 47.3 Å³ per formula unit, energy above the lowest 6.0 kcal/mol; a = 3.600 Å, c = 7.308 Å
   Fe (0.500, 0.000, 0.750): 8 Fe at 2.55–2.56 Å, 4 Cu at 2.56 Å
   Fe (0.500, 0.500, 0.000): 4 Cu at 2.55 Å, 8 Fe at 2.56 Å
   Cu (0.000, 0.000, 0.000): 12 Fe at 2.55–2.56 Å